# Polymorphs of Cr3O8 (calculated, ±7 meV/atom)

A) Pnnm, 146.0 Å³ per formula unit, relative energy 0 meV/atom; a = 6.833 Å, b = 7.932 Å, c = 5.389 Å
   Cr: 4 to 6 O at 1.57–1.92 Å
   O: 1 to 2 Cr at 1.57–1.92 Å
B) Cc, 160.7 Å³ per formula unit, relative energy 104 meV/atom; a = 6.155 Å, b = 9.306 Å, c = 11.323 Å, β = 97.7 °
   Cr: 4 to 5 O at 1.56–1.99 Å
   O: 1 to 3 Cr at 1.56–1.99 Å
C) C2, 139.1 Å³ per formula unit, relative energy 14 meV/atom; a = 8.685 Å, b = 5.390 Å, c = 5.943 Å, β = 90.7 °
   Cr: 4 to 6 O at 1.58–1.94 Å
   O: 1 to 2 Cr at 1.58–1.94 Å
D) Pmm2, 127.9 Å³ per formula unit, relative energy 20 meV/atom; a = 5.368 Å, b = 5.496 Å, c = 4.336 Å
   Cr: 4 to 5 O at 1.57–1.99 Å, 0 to 1 Cr at 2.37 Å
   O: 1 to 3 Cr at 1.57–1.99 Å

* * *

# Polymorphs of Cr3P2O8

A) P2_12_12_1, 153.6 Å³ per formula unit, relative energy 16 meV/atom; a = 8.455 Å, b = 10.260 Å, c = 14.170 Å
   Cr: 4 to 6 O at 1.96–2.56 Å
   P: 4 O at 1.51–1.57 Å
   O: 1 P at 1.51–1.57 Å, 1 to 2 Cr at 1.96–2.56 Å

B) P2_1/c, 162.6 Å³ per formula unit, relative energy 35 meV/atom; a = 5.195 Å, b = 8.332 Å, c = 8.895 Å, β = 122.4 °
   Cr: 5 to 6 O at 1.99–2.45 Å
   P: 4 O at 1.52–1.56 Å
   O: 1 P at 1.52–1.56 Å, 2 Cr at 1.99–2.45 Å

C) P2_1/c, 151.1 Å³ per formula unit, relative energy 0 meV/atom; a = 4.946 Å, b = 9.465 Å, c = 8.040 Å, β = 126.6 °
   Cr: 4 to 5 O at 2.05–2.29 Å
   P: 4 O at 1.51–1.55 Å
   O: 1 P at 1.51–1.55 Å, 1 to 2 Cr at 2.05–2.29 Å

* * *

# Polymorphs of Cr3P4O14 (±14 kJ/mol)

A) P-1, 231.9 Å³ per formula unit, energy above the lowest 0.0 kJ/mol
   Cr: 4 to 6 O at 1.92–2.11 Å
   P: 4 O at 1.47–1.59 Å
   O: 1 to 2 P at 1.47–1.59 Å, 0 to 2 Cr at 1.92–2.11 Å
B) P-1, 230.9 Å³ per formula unit, energy above the lowest 217.7 kJ/mol
   Cr: 5 to 6 O at 1.85–2.33 Å
   P: 4 O at 1.45–1.67 Å
   O: 1 to 2 P at 1.45–1.67 Å, 0 to 2 Cr at 1.85–2.33 Å
C) P-1, 237.7 Å³ per formula unit, energy above the lowest 186.6 kJ/mol
   Cr: 6 O at 1.95–2.55 Å
   P: 4 O at 1.48–1.59 Å
   O: 1 to 2 P at 1.48–1.59 Å, 0 to 2 Cr at 1.95–2.55 Å